Crystal structures (calculated, ±1.5 kcal/mol per atom)

Hf2NiP
Space group P2_1/m (No. 11), 8 atoms in the conventional cell
Cell: a = 5.150 Å, b = 3.582 Å, c = 7.376 Å, β = 109.77 °
Hf ×2 at 0.2201 0.7500 0.4285; neighbours 4 Ni at 2.64–2.79 Å, 3 P at 2.69–2.83 Å, 10 Hf at 3.25–3.75 Å
Hf ×2 at 0.2846 0.2500 0.0752; neighbours 4 P at 2.67–2.79 Å, 3 Ni at 2.68–2.85 Å, 10 Hf at 3.27–3.75 Å
Ni ×2 at 0.6452 0.7500 0.2921; neighbours 2 P at 2.29 Å, 7 Hf at 2.64–2.85 Å
P ×2 at 0.8593 0.2500 0.2095; neighbours 2 Ni at 2.29 Å, 7 Hf at 2.67–2.83 Å
Volume 64.0 Å³ per formula unit, formation energy -97 kcal/mol

Li3V4O11F
Space group P1 (No. 1), 19 atoms in the conventional cell
Cell: a = 4.916 Å, b = 4.947 Å, c = 8.911 Å, α = 93.23 °, β = 91.79 °, γ = 110.85 °
Li ×1 at 0.4194 0.8153 0.1221; neighbours 6 O at 1.91–2.33 Å
Li ×1 at 0.1072 0.6466 0.3924; neighbours 1 F at 1.92 Å, 5 O at 1.93–2.44 Å
Li ×1 at 0.6081 0.1470 0.8720; neighbours 6 O at 1.89–2.34 Å
V ×1 at 0.5072 0.3135 0.3736; neighbours 5 O at 1.66–2.27 Å, 1 F at 2.10 Å
V ×1 at 0.9445 0.7265 0.8748; neighbours 6 O at 1.66–2.31 Å
V ×1 at 0.0766 0.1649 0.1261; neighbours 6 O at 1.66–2.23 Å
V ×1 at 0.5327 0.7898 0.6282; neighbours 5 O at 1.65–2.20 Å, 1 F at 2.09 Å
O ×1 at 0.4524 0.9861 0.4910; neighbours 2 V at 1.72–1.92 Å, 1 Li at 2.05 Å
O ×1 at 0.3258 0.4906 0.2434; neighbours 2 V at 1.87 Å, 2 Li at 1.91–2.02 Å
O ×1 at 0.0124 0.5104 0.9951; neighbours 2 V at 1.66–2.23 Å, 2 Li at 2.25–2.34 Å
O ×1 at 0.7595 0.9149 0.0052; neighbours 2 V at 1.87–1.90 Å, 2 Li at 1.92–2.00 Å
O ×1 at 0.8362 0.0183 0.7144; neighbours 2 V at 1.65–2.27 Å, 1 Li at 2.04 Å
O ×1 at 0.7402 0.6023 0.4787; neighbours 2 V at 1.69–2.07 Å, 1 Li at 1.93 Å
O ×1 at 0.2734 0.7936 0.7580; neighbours 2 V at 1.75–1.89 Å, 1 Li at 2.11 Å
O ×1 at 0.7275 0.2394 0.2546; neighbours 2 V at 1.66–2.22 Å, 2 Li at 2.33–2.44 Å
O ×1 at 0.1183 0.9529 0.2574; neighbours 2 V at 1.67–2.27 Å, 2 Li at 1.97–2.20 Å
O ×1 at 0.3011 0.1220 0.9987; neighbours 2 V at 1.66–2.31 Å, 2 Li at 1.89–2.15 Å
O ×1 at 0.6575 0.4993 0.7709; neighbours 2 V at 1.67–2.20 Å, 1 Li at 1.95 Å
F ×1 at 0.2281 0.4110 0.5231; neighbours 1 Li at 1.92 Å, 2 V at 2.09 Å
Volume 201.9 Å³ per formula unit, formation energy -1050 kcal/mol

ThPdAl
Space group P-62m (No. 189), 9 atoms in the conventional cell
Cell: a = 7.220 Å, c = 4.183 Å
Th ×3 at 0.4205 0.4205 0.0000; neighbours 6 Pd at 3.01–4.18 Å, 6 Al at 3.27–3.36 Å, 6 Th at 3.74–4.18 Å
Al ×3 at 0.7683 0.7683 0.5000; neighbours 4 Pd at 2.68–2.85 Å, 2 Al at 2.90 Å, 6 Th at 3.27–3.36 Å
Pd ×2 at 0.6667 0.3333 0.5000; neighbours 3 Al at 2.85 Å, 6 Th at 3.01 Å
Pd ×1 at 0.0000 0.0000 0.0000; neighbours 6 Al at 2.68 Å, 6 Th at 3.04–4.18 Å
Volume 62.9 Å³ per formula unit, formation energy -58 kcal/mol
Same arrangement of atoms: UCoSn


Crystal structure (±3 kJ/mol per atom)

### LiAgF2
Space group Pna2_1 (No. 33), 16 atoms in the conventional cell
Cell: a = 5.451 Å, b = 7.132 Å, c = 5.416 Å
Li ×4; neighbours 4 F at 1.83–1.85 Å
Ag ×4; neighbours 4 F at 2.29–2.39 Å
F ×4; neighbours 2 Li at 1.83 Å, 2 Ag at 2.29–2.39 Å
F ×4; neighbours 2 Li at 1.84 Å, 2 Ag at 2.31–2.35 Å
Volume 52.6 Å³ per formula unit, formation energy −804 kJ/mol